# Crystal structure (computed, ±0.7 kcal/mol per atom)

### ZnTi4O8
Space group R-3m (No. 166), 39 atoms in the conventional cell
Cell: a = 5.917 Å, c = 14.744 Å
Ti ×9 at 0.3333 0.1667 0.6667; neighbours 6 O at 1.96–1.99 Å
Ti ×3 at 0.0000 0.0000 0.0000; neighbours 6 O at 2.08 Å
Zn ×3 at 0.6667 0.3333 0.8333; neighbours 6 O at 2.14 Å
O ×18 at 0.3475 0.1738 0.9275; neighbours 3 Ti at 1.99–2.08 Å, 1 Zn at 2.14 Å
O ×6 at 0.3333 0.6667 0.9343; neighbours 3 Ti at 1.96 Å
Volume 149.0 Å³ per formula unit, formation energy -852 kcal/mol
Same arrangement of atoms: MgTi4S8, ZnMn4O8, MgMn4O8, ZnCo4O8


# Polymorphs of MgZn2Ti4O10 (±11 kJ/mol)

A) P1, 212.8 Å³ per formula unit, relative energy 0.0 kJ/mol; a = 3.697 Å, b = 5.414 Å, c = 11.216 Å, α = 90.0 °, β = 91.0 °, γ = 108.6 °
   Mg: 5 O at 1.97–2.21 Å
   Ti: 5 O at 1.68–2.07 Å, 0 to 1 Ti at 2.86 Å
   Zn: 2 to 5 O at 1.97–2.19 Å
   O: 1 to 3 Ti at 1.68–2.07 Å, 0 to 2 Mg at 1.97–2.21 Å, 0 to 2 Zn at 1.97–2.19 Å
B) Amm2, 211.4 Å³ per formula unit, relative energy 147.3 kJ/mol; a = 10.841 Å, b = 3.933 Å, c = 9.918 Å
   Mg: 7 O at 2.12–2.37 Å
   Ti: 5 O at 1.68–2.16 Å, 2 Ti at 2.87 Å
   Zn: 6 O at 1.99–2.31 Å
   O: 1 to 3 Ti at 1.68–2.16 Å, 1 to 2 Zn at 1.99–2.31 Å, 0 to 2 Mg at 2.12–2.37 Å
C) P1, 297.1 Å³ per formula unit, relative energy 180.0 kJ/mol; a = 3.362 Å, b = 7.282 Å, c = 12.147 Å, α = 91.3 °, β = 91.7 °, γ = 90.9 °
   Mg: 4 O at 2.15–2.25 Å
   Ti: 5 O at 1.73–2.16 Å
   Zn: 1 to 3 O at 1.87–2.09 Å
   O: 1 to 3 Ti at 1.73–2.16 Å, 0 to 2 Zn at 1.87–2.09 Å, 0 to 2 Mg at 2.15–2.25 Å
D) Pm, 221.3 Å³ per formula unit, relative energy 29.8 kJ/mol; a = 5.379 Å, b = 3.273 Å, c = 12.692 Å, β = 98.1 °
   Mg: 4 O at 1.91–2.02 Å
   Ti: 5 O at 1.72–2.76 Å
   Zn: 5 O at 1.98–2.33 Å
   O: 1 to 3 Ti at 1.72–2.76 Å, 0 to 2 Zn at 1.98–2.33 Å, 0 to 2 Mg at 1.91–2.02 Å


# Crystal structure (±0.03 eV/atom)

### Zn2Ti3O8
Space group R32 (No. 155), 39 atoms in the conventional cell
Cell: a = 5.959 Å, c = 14.142 Å
Ti ×9; neighbours 6 O at 1.84–2.05 Å
Zn ×6; neighbours 4 O at 1.95–1.99 Å
O ×18; neighbours 2 Ti at 1.84–2.05 Å, 1 Zn at 1.95 Å
O ×6; neighbours 1 Zn at 1.99 Å, 3 Ti at 2.03 Å
Volume 145.0 Å³ per formula unit, formation energy -2.753 eV/atom


# Polymorphs of Li2Zn3Ti6O16 (±4 kcal/mol)

A) P2_1, 290.2 Å³ per formula unit, relative energy 1.1 kcal/mol; a = 8.336 Å, b = 8.349 Å, c = 8.340 Å, β = 90.6 °
   Li: 4 to 6 O at 1.96–2.13 Å
   Ti: 6 O at 1.80–2.12 Å
   Zn: 4 O at 1.95–1.97 Å
   O: 2 to 3 Ti at 1.80–2.12 Å, 0 to 1 Zn at 1.95–1.97 Å, 0 to 2 Li at 1.96–2.13 Å

B) P2_1, 290.4 Å³ per formula unit, relative energy 0.0 kcal/mol; a = 8.341 Å, b = 8.342 Å, c = 8.347 Å, β = 90.4 °
   Li: 4 to 6 O at 1.96–2.13 Å
   Ti: 6 O at 1.83–2.09 Å, 0 to 1 Ti at 2.89 Å
   Zn: 4 O at 1.95–1.97 Å
   O: 2 to 3 Ti at 1.83–2.09 Å, 0 to 1 Zn at 1.95–1.97 Å, 0 to 2 Li at 1.96–2.13 Å


# Crystal structures (±0.05 eV per atom)

### Ti3Zn
Space group I4/mmm (No. 139), 8 atoms in the conventional cell
Cell: a = 3.956 Å, c = 8.370 Å
Ti ×4; neighbours 12 Ti at 2.80–3.96 Å, 4 Zn at 2.88 Å
Ti ×2; neighbours 4 Zn at 2.80 Å, 12 Ti at 2.88–3.96 Å
Zn ×2; neighbours 12 Ti at 2.80–2.88 Å
Volume 65.5 Å³ per formula unit, formation energy -0.32 eV per formula unit

---

### MgInWS4
Space group Imm2 (No. 44), 28 atoms in the conventional cell
Cell: a = 6.893 Å, b = 7.508 Å, c = 10.960 Å
Mg ×2; neighbours 4 S at 2.39–2.46 Å
Mg ×2; neighbours 4 S at 2.45–2.48 Å
In ×4; neighbours 6 S at 2.56–2.71 Å
W ×4; neighbours 6 S at 2.39–2.63 Å, 1 W at 2.75 Å
S ×4; neighbours 2 W at 2.39 Å, 1 Mg at 2.46 Å, 1 In at 2.71 Å
S ×4; neighbours 1 Mg at 2.45 Å, 1 W at 2.45 Å, 2 In at 2.57 Å
S ×4; neighbours 1 Mg at 2.48 Å, 1 In at 2.56 Å, 2 W at 2.63 Å
S ×4; neighbours 1 Mg at 2.39 Å, 1 W at 2.44 Å, 2 In at 2.58 Å
Volume 141.8 Å³ per formula unit, formation energy -6.04 eV per formula unit

---

### Ba4Mo2O6F13
Space group Pnnm (No. 58), 100 atoms in the conventional cell
Cell: a = 8.404 Å, b = 16.145 Å, c = 11.456 Å
Ba ×4; neighbours 7 F at 2.69–2.77 Å, 4 O at 2.88–3.54 Å
Ba ×8; neighbours 8 F at 2.61–3.31 Å, 2 O at 2.65–2.80 Å
Ba ×4; neighbours 9 F at 2.65–2.82 Å, 2 O at 2.90–3.35 Å
Mo ×8; neighbours 3 O at 1.68–1.88 Å, 3 F at 1.98–2.21 Å
O ×4; neighbours 2 Ba at 3.33–3.35 Å
O ×8; neighbours 1 Mo at 1.72 Å, 2 Ba at 2.80–2.88 Å
O ×8; neighbours 1 Mo at 1.68 Å, 1 Ba at 2.65 Å
O ×4; neighbours 2 Mo at 1.88 Å, 2 Ba at 2.90–3.54 Å
F ×4; neighbours 4 Ba at 2.61–2.70 Å
F ×8; neighbours 1 Mo at 1.98 Å, 3 Ba at 2.77–3.31 Å
F ×8; neighbours 1 Mo at 2.21 Å, 3 Ba at 2.65–2.73 Å
F ×8; neighbours 1 Mo at 2.04 Å, 2 Ba at 2.70–2.78 Å
F ×8; neighbours 2 Ba at 2.76–2.81 Å
F ×8; neighbours 2 Ba at 2.69–2.78 Å
F ×4; neighbours 2 Ba at 2.71 Å
F ×4; neighbours 2 Ba at 2.72 Å
Volume 388.6 Å³ per formula unit, formation energy -65.16 eV per formula unit


# Polymorphs of ZnTi2O4 (±7 meV/atom)

a) Fd-3m, 75.8 Å³ per formula unit, relative energy 0 meV/atom
   Ti: 6 O at 2.04 Å
   Zn: 4 O at 1.96 Å
   O: 1 Zn at 1.96 Å, 3 Ti at 2.04 Å
b) Imm2, 74.9 Å³ per formula unit, relative energy 167 meV/atom
   Ti: 6 O at 2.00–2.14 Å, 0 to 1 Ti at 2.84 Å
   Zn: 6 O at 2.11–2.18 Å
   O: 3 Ti at 2.00–2.14 Å, 1 to 2 Zn at 2.11–2.18 Å
c) P3m1, 75.6 Å³ per formula unit, relative energy 45 meV/atom
   Ti: 4 to 6 O at 1.86–2.14 Å, 0 to 3 Ti at 2.75–2.88 Å
   Zn: 4 to 6 O at 1.89–2.14 Å
   O: 0 to 2 Zn at 1.89–2.14 Å, 2 to 4 Ti at 1.86–2.14 Å
d) P-1, 76.8 Å³ per formula unit, relative energy 7 meV/atom
   Ti: 6 O at 1.91–2.06 Å
   Zn: 2 O at 2.01 Å, 1 Zn at 2.46 Å
   O: 3 Ti at 1.91–2.06 Å, 0 to 1 Zn at 2.01 Å